Relaxed crystal structure (calculated, ±0.7 kcal/mol per atom)

### ZnAlCrS4
Space group Imma (No. 74), 28 atoms in the conventional cell
Cell: a = 7.048 Å, b = 7.049 Å, c = 9.978 Å
Al ×4; neighbours 6 S at 2.39 Å
Zn ×4; neighbours 4 S at 2.32 Å
Cr ×4; neighbours 6 S at 2.40 Å
S ×8; neighbours 1 Zn at 2.33 Å, 1 Al at 2.39 Å, 2 Cr at 2.40 Å
S ×8; neighbours 1 Zn at 2.32 Å, 2 Al at 2.40 Å, 1 Cr at 2.40 Å
Volume 123.9 Å³ per formula unit, formation energy -185 kcal/mol